## Relaxed crystal structures (computed, ±0.05 eV/atom)

### MgC8N6
Space group P31m (No. 157), 45 atoms in the conventional cell
Cell: a = 12.987 Å, c = 5.094 Å
Mg ×1 at 0.0000 0.0000 0.1162; neighbours 6 N at 2.15 Å
Mg ×2 at 0.3333 0.6667 0.9109; neighbours 6 N at 2.15 Å
C ×3 at 0.0000 0.6607 0.2531; neighbours 3 C at 1.40 Å
C ×3 at 0.0000 0.7671 0.2988; neighbours 1 N at 1.16 Å, 1 C at 1.40 Å
C ×6 at 0.1067 0.6628 0.1964; neighbours 1 N at 1.16 Å, 1 C at 1.40 Å
C ×3 at 0.6770 0.6770 0.7085; neighbours 3 C at 1.40 Å
C ×3 at 0.7789 0.7789 0.8001; neighbours 1 N at 1.16 Å, 1 C at 1.40 Å
C ×6 at 0.5690 0.6764 0.6952; neighbours 1 N at 1.16 Å, 1 C at 1.40 Å
N ×3 at 0.0000 0.8558 0.3293; neighbours 1 C at 1.16 Å, 1 Mg at 2.16 Å
N ×6 at 0.1928 0.6615 0.1424; neighbours 1 C at 1.16 Å, 1 Mg at 2.15 Å
N ×3 at 0.8624 0.8624 0.8806; neighbours 1 C at 1.16 Å, 1 Mg at 2.15 Å
N ×6 at 0.4794 0.6759 0.6913; neighbours 1 C at 1.16 Å, 1 Mg at 2.15 Å
Volume 248.0 Å³ per formula unit, formation energy 0.228 eV/atom
Same arrangement of atoms: CdC8N6

---

### MgCN2
Space group Pna2_1 (No. 33), 16 atoms in the conventional cell
Cell: a = 4.347 Å, b = 6.430 Å, c = 4.374 Å
Mg ×4 at 0.4712 0.3765 0.0248; neighbours 6 N at 2.02–2.42 Å
C ×4 at 0.4513 0.8751 0.9899; neighbours 4 N at 1.49–1.53 Å
N ×4 at 0.4917 0.9240 0.6507; neighbours 2 C at 1.49–1.53 Å, 3 Mg at 2.02–2.42 Å
N ×4 at 0.3827 0.3226 0.5586; neighbours 2 C at 1.49–1.52 Å, 3 Mg at 2.04–2.39 Å
Volume 30.6 Å³ per formula unit, formation energy -0.117 eV/atom

---

### NaMg6C
Space group Cm (No. 8), 16 atoms in the conventional cell
Cell: a = 13.602 Å, b = 3.446 Å, c = 8.024 Å, β = 114.77 °
Na ×2 at 0.2069 0.5000 0.1275; neighbours 1 C at 2.84 Å, 11 Mg at 3.17–3.82 Å, 2 Na at 3.45 Å
Mg ×2 at 0.2364 0.0000 0.4931; neighbours 2 C at 2.27 Å, 9 Mg at 2.69–3.45 Å, 2 Na at 3.28 Å
Mg ×2 at 0.0377 0.0000 0.2132; neighbours 2 C at 2.21 Å, 8 Mg at 2.69–3.45 Å, 2 Na at 3.17 Å
Mg ×2 at 0.9646 0.0000 0.7511; neighbours 11 Mg at 3.14–3.45 Å, 2 Na at 3.82 Å
Mg ×2 at 0.1488 0.5000 0.6893; neighbours 1 C at 2.25 Å, 9 Mg at 2.82–3.45 Å, 1 Na at 3.27 Å
Mg ×2 at 0.9412 0.5000 0.3940; neighbours 1 C at 2.41 Å, 9 Mg at 2.82–3.45 Å, 2 Na at 3.46 Å
Mg ×2 at 0.8478 0.5000 0.9413; neighbours 10 Mg at 3.11–3.45 Å, 2 Na at 3.36 Å
C ×2 at 0.1177 0.5000 0.3905; neighbours 6 Mg at 2.21–2.41 Å, 1 Na at 2.84 Å
Volume 170.8 Å³ per formula unit, formation energy 0.219 eV/atom